# Relaxed crystal structure (computed, ±0.03 eV/atom)

LiCoPO4
Space group P-1 (No. 2), 28 atoms in the conventional cell
Cell: a = 5.550 Å, b = 6.146 Å, c = 8.919 Å, α = 78.30 °, β = 82.48 °, γ = 76.13 °
Li ×2 at 0.4052 0.0589 0.7450; neighbours 4 O at 1.87–2.02 Å
Li ×2 at 0.8862 0.1268 0.6335; neighbours 4 O at 2.02–2.07 Å
Co ×2 at 0.1787 0.6083 0.6873; neighbours 4 O at 1.93–2.04 Å
Co ×2 at 0.7354 0.3298 0.9192; neighbours 6 O at 2.06–2.29 Å
P ×2 at 0.8024 0.8107 0.9509; neighbours 4 O at 1.52–1.55 Å
P ×2 at 0.6945 0.6785 0.5772; neighbours 4 O at 1.53–1.56 Å
O ×2 at 0.6118 0.6644 0.9552; neighbours 1 P at 1.54 Å, 2 Co at 2.08 Å
O ×2 at 0.0632 0.6919 0.8861; neighbours 1 P at 1.55 Å, 2 Co at 1.93–2.15 Å
O ×2 at 0.1508 0.1641 0.8901; neighbours 1 P at 1.52 Å, 1 Li at 1.87 Å, 1 Co at 2.29 Å
O ×2 at 0.7099 0.0403 0.8455; neighbours 1 P at 1.54 Å, 2 Li at 1.98–2.04 Å, 1 Co at 2.06 Å
O ×2 at 0.8951 0.8195 0.5706; neighbours 1 P at 1.56 Å, 1 Co at 2.04 Å, 2 Li at 2.06 Å
O ×2 at 0.4395 0.8008 0.6414; neighbours 1 P at 1.53 Å, 1 Li at 1.95 Å, 1 Co at 2.03 Å
O ×2 at 0.7868 0.4468 0.6796; neighbours 1 P at 1.54 Å, 1 Li at 2.02 Å, 1 Co at 2.12 Å
O ×2 at 0.3302 0.3470 0.5877; neighbours 1 P at 1.54 Å, 1 Co at 1.95 Å, 1 Li at 2.02 Å
Volume 72.0 Å³ per formula unit, formation energy -2.272 eV/atom

---

# Relaxed crystal structures (±0.03 eV per atom)

Li9Co3P8O29
Space group P-3c1 (No. 165), 98 atoms in the conventional cell
Cell: a = 9.653 Å, c = 13.532 Å
Li ×12 at 0.2361 0.9017 0.9372
Li ×4 at 0.3333 0.6667 0.1192
Li ×2 at 0.0000 0.0000 0.5000
Co ×6 at 0.5652 0.5652 0.7500
P ×12 at 0.0897 0.3155 0.1550
P ×4 at 0.6667 0.3333 0.1258
O ×12 at 0.4816 0.1096 0.3339
O ×12 at 0.6727 0.7481 0.6539
O ×6 at 0.7872 0.7872 0.2500
O ×12 at 0.0062 0.7751 0.9339
O ×12 at 0.5112 0.3227 0.1650
O ×4 at 0.3333 0.6667 0.4846
Volume 546.1 Å³ per formula unit, formation energy -116.91 eV per formula unit

---

LiCoPO4
Space group P6_422 (No. 181), 84 atoms in the conventional cell
Cell: a = 10.429 Å, c = 12.159 Å
Li ×6 at 0.5000 0.5000 0.3394
Li ×3 at 0.5000 0.5000 0.6667
Li ×3 at 0.0000 0.0000 0.5000
Co ×6 at 0.7530 0.7530 0.1667
Co ×6 at 0.7507 0.5013 0.5000
P ×6 at 0.7561 0.7561 0.6667
P ×6 at 0.7539 0.5077 0.0000
O ×12 at 0.8731 0.8130 0.7579
O ×12 at 0.6987 0.5990 0.0619
O ×12 at 0.7215 0.6043 0.6214
O ×12 at 0.6228 0.4198 0.9229
Volume 95.4 Å³ per formula unit, formation energy -15.55 eV per formula unit

---

LiCoP4O12
Space group P1 (No. 1), 18 atoms in the conventional cell
Cell: a = 5.084 Å, b = 6.751 Å, c = 7.306 Å, α = 97.45 °, β = 104.41 °, γ = 106.05 °
Li ×1 at 0.6216 0.0061 0.6081
Co ×1 at 0.0010 0.9880 0.0057
P ×1 at 0.6863 0.7056 0.2521
P ×1 at 0.3304 0.7047 0.8668
P ×1 at 0.6577 0.2721 0.1267
P ×1 at 0.3009 0.2698 0.7414
O ×1 at 0.0425 0.1583 0.7988
O ×1 at 0.9360 0.8114 0.1862
O ×1 at 0.5811 0.8722 0.8467
O ×1 at 0.2761 0.4961 0.7168
O ×1 at 0.0587 0.7565 0.8350
O ×1 at 0.5816 0.3370 0.9249
O ×1 at 0.4022 0.6439 0.0705
O ×1 at 0.6408 0.8052 0.4249
O ×1 at 0.3636 0.1678 0.5760
O ×1 at 0.7068 0.4780 0.2765
O ×1 at 0.4107 0.1003 0.1410
O ×1 at 0.9326 0.2245 0.1556
Volume 228.1 Å³ per formula unit, formation energy -40.74 eV per formula unit